# Polymorphs of BaMgPrMn2O6 (calculated, ±1.7 kcal/mol)

a) Pm, 153.4 Å³ per formula unit, relative energy 10.1 kcal/mol
   Ba: 9 O at 2.55–3.20 Å
   Pr: 7 O at 2.27–2.63 Å
   Mg: 5 O at 1.93–2.16 Å
   Mn: 4 to 5 O at 1.87–2.17 Å
   O: 0 to 2 Mn at 1.87–2.17 Å, 0 to 2 Pr at 2.27–2.63 Å, 0 to 2 Ba at 2.55–3.20 Å, 0 to 2 Mg at 1.93–2.16 Å
b) Pm, 154.2 Å³ per formula unit, relative energy 14.0 kcal/mol
   Ba: 8 O at 2.45–3.33 Å
   Pr: 7 O at 2.30–2.68 Å
   Mg: 5 O at 1.98–2.14 Å
   Mn: 5 O at 1.86–2.29 Å
   O: 1 to 3 Mn at 1.86–2.29 Å, 0 to 2 Mg at 1.98–2.14 Å, 0 to 2 Pr at 2.30–2.68 Å, 0 to 2 Ba at 2.45–3.33 Å
c) Cm, 142.2 Å³ per formula unit, relative energy 0.0 kcal/mol
   Ba: 10 O at 2.74–3.10 Å
   Pr: 9 O at 2.35–3.00 Å
   Mg: 5 O at 1.96–2.18 Å
   Mn: 5 to 6 O at 1.85–2.26 Å
   O: 0 to 2 Mg at 1.96–2.18 Å, 1 to 2 Mn at 1.85–2.26 Å, 0 to 4 Pr at 2.35–3.00 Å, 0 to 4 Ba at 2.74–3.10 Å
d) Cm, 145.4 Å³ per formula unit, relative energy 5.7 kcal/mol
   Ba: 12 O at 2.74–3.27 Å
   Pr: 8 O at 2.40–3.18 Å
   Mg: 5 O at 1.99–2.02 Å
   Mn: 5 to 6 O at 1.95–2.37 Å
   O: 1 to 2 Mn at 1.95–2.37 Å, 0 to 4 Pr at 2.40–3.18 Å, 0 to 4 Ba at 2.74–3.27 Å, 0 to 2 Mg at 1.99–2.02 Å

# Polymorphs of BaMgSb2O6 (±6 kJ/mol)

1) P1, 164.7 Å³ per formula unit, energy above the lowest 0.0 kJ/mol; a = 5.238 Å, b = 5.619 Å, c = 6.616 Å, α = 74.4 °, β = 70.9 °, γ = 64.9 °
   Ba: 7 O at 2.61–3.43 Å
   Mg: 5 O at 2.01–2.14 Å
   Sb: 4 to 6 O at 1.92–2.13 Å
   O: 1 to 2 Sb at 1.92–2.13 Å, 0 to 1 Mg at 2.01–2.14 Å, 0 to 2 Ba at 2.61–3.43 Å
2) P312, 164.8 Å³ per formula unit, energy above the lowest 104.0 kJ/mol; a = 5.496 Å, c = 6.301 Å
   Ba: 6 O at 2.74 Å
   Mg: 6 O at 2.11 Å
   Sb: 6 O at 2.00–2.30 Å
   O: 2 Sb at 2.00–2.30 Å, 1 Mg at 2.11 Å, 1 Ba at 2.74 Å